## Ca4MB3O10, M = La, Nd, Sm and Gd, space group Cm (No. 8) (computed, from a machine-learned potential, ±0.03 eV per atom)

compound    a (Å)  b (Å)   c (Å)  β (°)  M–O distance (Å)  formation energy from the elements (eV per formula unit)
Ca4LaB3O10  8.132  16.002  3.620  101.4  2.30              −59.61
Ca4NdB3O10  8.077  15.985  3.582  101.4  2.26              −59.68
Ca4SmB3O10  8.059  15.989  3.561  101.4  2.24              −59.74
Ca4GdB3O10  8.055  15.961  3.544  101.3  2.23              −59.79